Crystal structures of MgV3O4F4 (calculated, ±1.9 kcal/mol)

a) Pm, 135.7 Å³ per formula unit, relative energy 28.9 kcal/mol; a = 4.753 Å, b = 3.029 Å, c = 9.424 Å, β = 90.8 °
   Mg: 6 F at 1.86–2.11 Å
   V: 3 to 6 O at 1.73–2.11 Å, 0 to 3 F at 1.89–2.28 Å, 0 to 2 V at 2.84 Å
   O: 3 V at 1.73–2.11 Å
   F: 1 to 2 V at 1.89–2.28 Å, 1 to 2 Mg at 1.86–2.11 Å
b) Pm, 137.0 Å³ per formula unit, relative energy 0.5 kcal/mol; a = 4.683 Å, b = 3.042 Å, c = 9.624 Å, β = 92.1 °
   Mg: 6 F at 1.95–2.04 Å
   V: 3 to 6 O at 1.69–2.14 Å, 0 to 3 F at 2.08–2.10 Å, 0 to 2 V at 2.85 Å
   O: 3 V at 1.69–2.14 Å
   F: 1 to 2 Mg at 1.95–2.04 Å, 1 to 2 V at 2.08–2.10 Å
c) P1, 136.6 Å³ per formula unit, relative energy 0.0 kcal/mol; a = 3.049 Å, b = 4.688 Å, c = 9.558 Å, α = 90.0 °, β = 89.7 °, γ = 89.9 °
   Mg: 6 F at 1.95–1.99 Å
   V: 3 to 6 O at 1.84–2.00 Å, 0 to 3 F at 2.07–2.11 Å, 0 to 2 V at 2.84–2.86 Å
   O: 3 V at 1.84–2.00 Å
   F: 1 to 2 Mg at 1.95–1.99 Å, 1 to 2 V at 2.07–2.11 Å


Crystal structures of LiVOF4 (±7 meV/atom)

1) P1, 92.5 Å³ per formula unit, energy above the lowest 1 meV/atom; a = 5.241 Å, b = 5.245 Å, c = 7.616 Å, α = 105.0 °, β = 108.9 °, γ = 98.5 °
   Li: 4 F at 1.84–1.87 Å
   V: 2 O at 1.57–2.65 Å, 4 F at 1.81 Å
   O: 2 V at 1.57–2.65 Å
   F: 1 V at 1.81 Å, 1 Li at 1.84–1.87 Å
2) P1, 88.0 Å³ per formula unit, energy above the lowest 27 meV/atom; a = 4.896 Å, b = 7.951 Å, c = 9.444 Å, α = 73.7 °, β = 89.0 °, γ = 85.7 °
   Li: 4 to 5 F at 1.82–2.20 Å, 0 to 1 O at 2.44 Å
   V: 1 O at 1.56–1.58 Å, 4 to 5 F at 1.74–2.46 Å
   O: 1 V at 1.56–1.58 Å, 0 to 1 Li at 2.44 Å
   F: 1 to 2 V at 1.74–2.46 Å, 0 to 2 Li at 1.82–2.20 Å
3) Ama2, 91.5 Å³ per formula unit, energy above the lowest 0 meV/atom; a = 9.355 Å, b = 9.342 Å, c = 4.188 Å
   Li: 4 F at 1.85 Å
   V: 2 O at 1.57–2.62 Å, 4 F at 1.81 Å
   O: 2 V at 1.57–2.62 Å
   F: 1 V at 1.81 Å, 1 Li at 1.85 Å